Relaxed crystal structures (calculated, machine-learned potential, ±5 kJ/mol per atom)

### TiH30Si3C10N4Cl2
Space group P-1 (No. 2), 100 atoms in the conventional cell
Cell: a = 9.193 Å, b = 9.801 Å, c = 12.071 Å, α = 89.57 °, β = 86.11 °, γ = 72.59 °
Ti ×2 at 0.0229 0.4152 0.1456; neighbours 2 N at 1.85 Å, 3 Cl at 2.26–2.64 Å
Si ×2 at 0.1959 0.0826 0.2258; neighbours 1 N at 1.75 Å, 3 C at 1.86 Å
Si ×2 at 0.6661 0.6138 0.2401; neighbours 1 N at 1.75 Å, 3 C at 1.86 Å
Si ×2 at 0.8603 0.2926 0.2723; neighbours 4 N at 1.69–1.75 Å
H ×2 at 0.1716 0.1109 0.4303; neighbours 1 C at 1.09 Å
H ×2 at 0.3608 0.0132 0.3851; neighbours 1 C at 1.09 Å
H ×2 at 0.2959 0.2012 0.3691; neighbours 1 C at 1.09 Å
H ×2 at 0.0263 0.9332 0.2761; neighbours 1 C at 1.09 Å
H ×2 at 0.0956 0.9058 0.1359; neighbours 1 C at 1.09 Å
H ×2 at 0.2148 0.8248 0.2411; neighbours 1 C at 1.09 Å
H ×2 at 0.3093 0.0615 0.0330; neighbours 1 C at 1.09 Å
H ×2 at 0.3863 0.1683 0.1144; neighbours 1 C at 1.09 Å
H ×2 at 0.4495 0.9805 0.1256; neighbours 1 C at 1.09 Å
H ×2 at 0.7701 0.7544 0.3647; neighbours 1 C at 1.09 Å
H ×2 at 0.7949 0.8059 0.2257; neighbours 1 C at 1.09 Å
H ×2 at 0.6130 0.8643 0.2984; neighbours 1 C at 1.09 Å
H ×2 at 0.5381 0.5455 0.0869; neighbours 1 C at 1.09 Å
H ×2 at 0.4610 0.7296 0.1173; neighbours 1 C at 1.09 Å
H ×2 at 0.6382 0.6655 0.0389; neighbours 1 C at 1.09 Å
H ×2 at 0.5827 0.5582 0.4320; neighbours 1 C at 1.09 Å
H ×2 at 0.4314 0.6697 0.3600; neighbours 1 C at 1.09 Å
H ×2 at 0.4945 0.4854 0.3312; neighbours 1 C at 1.09 Å
H ×2 at 0.8821 0.1391 0.0746; neighbours 1 C at 1.09 Å
H ×2 at 0.7708 0.0256 0.1159; neighbours 1 C at 1.09 Å
H ×2 at 0.6822 0.1971 0.0621; neighbours 1 C at 1.10 Å
H ×2 at 0.5907 0.2432 0.3634; neighbours 1 C at 1.09 Å
H ×2 at 0.5094 0.2670 0.2335; neighbours 1 C at 1.09 Å
H ×2 at 0.5915 0.0927 0.2834; neighbours 1 C at 1.09 Å
H ×2 at 0.8280 0.0805 0.4189; neighbours 1 C at 1.09 Å
H ×2 at 0.9381 0.1210 0.5218; neighbours 1 C at 1.09 Å
H ×2 at 0.7373 0.1907 0.5341; neighbours 1 C at 1.09 Å
H ×2 at 0.8912 0.4844 0.4329; neighbours 1 C at 1.09 Å
H ×2 at 0.7891 0.4342 0.5480; neighbours 1 C at 1.09 Å
H ×2 at 0.9867 0.3483 0.5226; neighbours 1 C at 1.10 Å
C ×2 at 0.2628 0.1032 0.3657; neighbours 3 H at 1.09 Å, 1 Si at 1.87 Å
C ×2 at 0.1270 0.9222 0.2193; neighbours 3 H at 1.09 Å, 1 Si at 1.87 Å
C ×2 at 0.3494 0.0724 0.1146; neighbours 3 H at 1.09 Å, 1 Si at 1.86 Å
C ×2 at 0.7171 0.7743 0.2855; neighbours 3 H at 1.09 Å, 1 Si at 1.87 Å
C ×2 at 0.5675 0.6418 0.1081; neighbours 3 H at 1.09 Å, 1 Si at 1.86 Å
C ×2 at 0.5330 0.5766 0.3516; neighbours 3 H at 1.09 Å, 1 Si at 1.87 Å
C ×2 at 0.7726 0.1368 0.1139; neighbours 3 H at 1.09 Å, 1 N at 1.45 Å
C ×2 at 0.6033 0.2003 0.2792; neighbours 3 H at 1.09 Å, 1 N at 1.45 Å
C ×2 at 0.8371 0.1641 0.4746; neighbours 3 H at 1.09 Å, 1 N at 1.45 Å
C ×2 at 0.8798 0.3944 0.4823; neighbours 3 H at 1.09 Å, 1 N at 1.45 Å
N ×2 at 0.0436 0.2360 0.2052; neighbours 2 Si at 1.75 Å, 1 Ti at 1.85 Å
N ×2 at 0.8314 0.4670 0.2235; neighbours 2 Si at 1.75 Å, 1 Ti at 1.87 Å
N ×2 at 0.7512 0.1958 0.2259; neighbours 2 C at 1.45 Å, 1 Si at 1.69 Å
N ×2 at 0.8469 0.2888 0.4128; neighbours 2 C at 1.45 Å, 1 Si at 1.69 Å
Cl ×2 at 0.2142 0.4766 0.2203; neighbours 1 Ti at 2.26 Å
Cl ×2 at 0.0378 0.3385 0.9581; neighbours 2 Ti at 2.37–2.64 Å
Volume 517.6 Å³ per formula unit, formation energy -1727 kJ/mol

---

### La3FeSiS7
Space group P3 (No. 143), 24 atoms in the conventional cell
Cell: a = 10.296 Å, c = 5.677 Å
La ×3 at 0.3101 0.1003 0.7659; neighbours 8 S at 2.85–3.11 Å
La ×3 at 0.0249 0.5675 0.2669; neighbours 8 S at 2.85–3.08 Å
Fe ×1 at 0.6667 0.3333 0.9805; neighbours 1 Fe at 2.47 Å, 6 S at 2.55–2.63 Å
Fe ×1 at 0.6667 0.3333 0.5454; neighbours 1 Fe at 2.47 Å, 6 S at 2.51–2.69 Å
Si ×1 at 0.3333 0.6667 0.8503; neighbours 4 S at 2.08–2.13 Å
Si ×1 at 0.0000 0.0000 0.3477; neighbours 4 S at 2.08–2.13 Å
S ×1 at 0.3333 0.6667 0.4830; neighbours 1 Si at 2.08 Å, 3 La at 3.06 Å
S ×1 at 0.0000 0.0000 0.9806; neighbours 1 Si at 2.08 Å, 3 La at 3.07 Å
S ×3 at 0.5521 0.7431 0.9884; neighbours 1 Si at 2.13 Å, 3 La at 2.91–3.04 Å
S ×3 at 0.7815 0.9237 0.4861; neighbours 1 Si at 2.13 Å, 3 La at 2.92–3.03 Å
S ×3 at 0.5063 0.4169 0.7552; neighbours 2 Fe at 2.51–2.55 Å, 4 La at 2.85–3.08 Å
S ×3 at 0.8205 0.2531 0.2544; neighbours 2 Fe at 2.63–2.69 Å, 4 La at 2.85–3.11 Å
Volume 260.6 Å³ per formula unit, formation energy -2118 kJ/mol

---

### Na4Ta2Si5Ge2SO24
Space group P1 (No. 1), 114 atoms in the conventional cell
Cell: a = 8.641 Å, b = 8.655 Å, c = 21.901 Å, α = 89.77 °, β = 89.33 °, γ = 60.14 °
Na: neighbours 5 to 8 O at 2.26–2.91 Å
Ta: neighbours 6 O at 1.85–2.13 Å
Si: neighbours 4 O at 1.58–1.66 Å
Ge: neighbours 5 to 6 O at 1.74–2.00 Å
S: neighbours 4 O at 1.44–1.50 Å
O: neighbours 0 to 1 Si at 1.58–1.66 Å, 0 to 1 Ge at 1.74–2.00 Å, 0 to 3 Na at 2.26–2.91 Å, 0 to 1 Ta at 1.85–2.13 Å, 0 to 1 S at 1.44–1.50 Å
Volume 473.5 Å³ per formula unit, formation energy -9634 kJ/mol

---

### Sc4Zr3N8
Space group P-1 (No. 2), 15 atoms in the conventional cell
Cell: a = 3.232 Å, b = 3.232 Å, c = 18.939 Å, α = 88.31 °, β = 85.63 °, γ = 60.16 °
Zr ×2 at 0.8987 0.8241 0.3613; neighbours 6 N at 2.26 Å
Zr ×1 at 0.5000 0.5000 0.5000; neighbours 6 N at 2.30 Å
Sc ×2 at 0.7007 0.4864 0.0826; neighbours 7 N at 2.08–2.39 Å
Sc ×2 at 0.3003 0.1510 0.2189; neighbours 6 N at 2.18–2.35 Å
N ×2 at 0.3759 0.1467 0.0290; neighbours 1 N at 1.38 Å, 4 Sc at 2.08–2.36 Å
N ×2 at 0.9959 0.8103 0.1584; neighbours 6 Sc at 2.18–2.39 Å
N ×2 at 0.5982 0.4858 0.2939; neighbours 3 Zr at 2.26 Å, 3 Sc at 2.34–2.35 Å
N ×2 at 0.2002 0.1620 0.4290; neighbours 6 Zr at 2.26–2.30 Å
Volume 171.1 Å³ per formula unit, formation energy -2535 kJ/mol

---

### CoFe2O4
Space group P3_121 (No. 152), 42 atoms in the conventional cell
Cell: a = 5.914 Å, c = 14.429 Å
Fe ×6 at 0.6646 0.6626 0.3765; neighbours 4 O at 1.88–1.90 Å
Fe ×6 at 0.1646 0.6654 0.4997; neighbours 6 O at 2.00–2.02 Å
Co ×3 at 0.3293 0.0000 0.3333; neighbours 6 O at 2.05–2.10 Å
Co ×3 at 0.8358 0.0000 0.8333; neighbours 6 O at 2.06–2.09 Å
O ×6 at 0.0099 0.8304 0.4202; neighbours 2 Fe at 1.88–2.00 Å, 2 Co at 2.06 Å
O ×6 at 0.4983 0.3172 0.4205; neighbours 2 Fe at 1.88–2.00 Å, 2 Co at 2.05 Å
O ×6 at 0.3370 0.9928 0.5783; neighbours 3 Fe at 1.90–2.02 Å, 1 Co at 2.09 Å
O ×6 at 0.4916 0.8381 0.4219; neighbours 3 Fe at 1.90–2.02 Å, 1 Co at 2.10 Å
Volume 72.8 Å³ per formula unit, formation energy -1081 kJ/mol

---

### KMg14Fe
Space group P-6m2 (No. 187), 16 atoms in the conventional cell
Cell: a = 6.452 Å, c = 10.371 Å
K ×1 at 0.6667 0.3333 0.5000; neighbours 12 Mg at 3.23–3.37 Å
Mg ×3 at 0.6576 0.8288 0.0000; neighbours 10 Mg at 3.03–3.31 Å, 2 Fe at 3.23 Å
Mg ×3 at 0.6769 0.8385 0.5000; neighbours 10 Mg at 3.13–3.38 Å, 2 K at 3.23 Å
Mg ×6 at 0.8314 0.1686 0.2273; neighbours 1 Fe at 2.99 Å, 10 Mg at 3.03–3.38 Å, 1 K at 3.37 Å
Mg ×2 at 0.3333 0.6667 0.2594; neighbours 12 Mg at 3.15–3.24 Å
Fe ×1 at 0.6667 0.3333 0.0000; neighbours 12 Mg at 2.99–3.23 Å
Volume 373.9 Å³ per formula unit, formation energy 277 kJ/mol

---

### CuHo2Te2S2O14
Space group P-1 (No. 2), 21 atoms in the conventional cell
Cell: a = 5.138 Å, b = 7.803 Å, c = 8.058 Å, α = 62.35 °, β = 73.91 °, γ = 85.03 °
Ho ×2 at 0.9325 0.7497 0.9807; neighbours 8 O at 2.25–2.51 Å
Cu ×1 at 0.0000 0.0000 0.5000; neighbours 6 O at 1.94–2.27 Å
Te ×2 at 0.4925 0.7278 0.6544; neighbours 3 O at 1.87–1.91 Å
S ×2 at 0.2560 0.7465 0.2525; neighbours 4 O at 1.45–1.49 Å
O ×2 at 0.1480 0.5844 0.2410; neighbours 1 S at 1.48 Å, 1 Ho at 2.41 Å
O ×2 at 0.1375 0.7451 0.4391; neighbours 1 S at 1.45 Å, 1 Cu at 2.27 Å
O ×2 at 0.5518 0.7389 0.2175; neighbours 1 S at 1.47 Å, 1 Ho at 2.30 Å
O ×2 at 0.1784 0.9217 0.0932; neighbours 1 S at 1.49 Å, 2 Ho at 2.40–2.51 Å
O ×2 at 0.2539 0.5585 0.8898; neighbours 1 Te at 1.87 Å, 2 Ho at 2.30–2.33 Å
O ×2 at 0.7292 0.8118 0.7453; neighbours 1 Te at 1.88 Å, 1 Cu at 2.03 Å, 1 Ho at 2.25 Å
O ×2 at 0.2531 0.9276 0.6588; neighbours 1 Te at 1.91 Å, 1 Cu at 1.94 Å, 1 Ho at 2.46 Å
Volume 274.6 Å³ per formula unit, formation energy -4225 kJ/mol

---

### SrMgPb2
Space group C2/m (No. 12), 8 atoms in the conventional cell
Cell: a = 9.322 Å, b = 4.534 Å, c = 6.008 Å, β = 108.71 °
Sr ×2 at 0.0000 0.5000 0.5000; neighbours 8 Pb at 3.39–4.01 Å, 4 Mg at 3.76 Å, 2 Sr at 4.53 Å
Mg ×2 at 0.5000 0.5000 0.0000; neighbours 6 Pb at 2.94–3.15 Å, 4 Sr at 3.76 Å
Pb ×4 at 0.2437 0.5000 0.1842; neighbours 3 Mg at 2.94–3.15 Å, 2 Pb at 3.20 Å, 4 Sr at 3.39–4.01 Å
Volume 120.2 Å³ per formula unit, formation energy -154 kJ/mol

* * *

Relaxed crystal structures (±0.05 eV/atom)

BiSe
Space group C2/m (No. 12), 8 atoms in the conventional cell
Cell: a = 14.222 Å, b = 4.096 Å, c = 4.136 Å, β = 100.38 °
Bi ×4; neighbours 5 Se at 2.81–3.44 Å
Se ×4; neighbours 5 Bi at 2.81–3.44 Å
Volume 59.3 Å³ per formula unit, formation energy -0.184 eV/atom

---

ErFe8Al4
Space group I4/mmm (No. 139), 26 atoms in the conventional cell
Cell: a = 8.486 Å, c = 4.941 Å
Er ×2; neighbours 4 Al at 2.93 Å, 16 Fe at 3.13–3.24 Å
Al ×8; neighbours 8 Fe at 2.58–2.67 Å, 1 Al at 2.63 Å, 1 Er at 2.93 Å
Fe ×8; neighbours 6 Fe at 2.46 Å, 4 Al at 2.58 Å, 2 Er at 3.24 Å
Fe ×8; neighbours 6 Fe at 2.46–2.71 Å, 4 Al at 2.67 Å, 2 Er at 3.13 Å
Volume 177.9 Å³ per formula unit, formation energy -0.187 eV/atom